## Crystal structure (computed, machine-learned potential, ±0.7 kcal/mol per atom)

### BaEuSnWO6
Space group P1 (No. 1), 20 atoms in the conventional cell
Cell: a = 5.937 Å, b = 6.204 Å, c = 8.285 Å, α = 93.76 °, β = 90.05 °, γ = 90.53 °
Ba ×1 at 0.0180 0.9646 0.2545; neighbours 11 O at 2.58–3.61 Å
Ba ×1 at 0.9387 0.9382 0.7696; neighbours 7 O at 2.58–2.93 Å
Eu ×1 at 0.5300 0.5272 0.2451; neighbours 9 O at 2.47–3.21 Å
Eu ×1 at 0.4392 0.5420 0.7393; neighbours 7 O at 2.41–3.24 Å
Sn ×1 at 0.4877 0.0346 0.0147; neighbours 5 O at 2.06–2.88 Å
Sn ×1 at 0.9977 0.4653 0.4855; neighbours 5 O at 2.07–2.91 Å
W ×1 at 0.0029 0.4469 0.0029; neighbours 6 O at 1.82–2.06 Å
W ×1 at 0.5012 0.0543 0.4971; neighbours 6 O at 1.82–2.08 Å
O ×1 at 0.1832 0.6919 0.9834; neighbours 1 W at 1.87 Å, 2 Eu at 2.65–3.21 Å, 1 Sn at 2.78 Å, 2 Ba at 2.82–2.90 Å
O ×1 at 0.6592 0.8016 0.5256; neighbours 1 W at 1.86 Å, 2 Ba at 2.70–3.30 Å, 2 Eu at 2.79–2.89 Å, 1 Sn at 2.91 Å
O ×1 at 0.8083 0.1961 0.0465; neighbours 1 W at 1.98 Å, 1 Sn at 2.15 Å, 2 Ba at 2.63–2.82 Å, 1 Eu at 3.05 Å
O ×1 at 0.3156 0.3181 0.4461; neighbours 1 W at 2.05 Å, 1 Sn at 2.12 Å, 2 Eu at 2.52–2.81 Å, 1 Ba at 3.15 Å
O ×1 at 0.7434 0.5907 0.9491; neighbours 1 W at 1.86 Å, 2 Eu at 2.51–2.81 Å, 1 Ba at 2.93 Å
O ×1 at 0.2308 0.9251 0.5386; neighbours 1 W at 1.83 Å, 2 Ba at 2.58–2.70 Å, 1 Eu at 3.24 Å
O ×1 at 0.2704 0.2793 0.0880; neighbours 1 W at 2.06 Å, 1 Sn at 2.06 Å, 1 Eu at 2.47 Å, 1 Ba at 2.87 Å
O ×1 at 0.7601 0.2309 0.4164; neighbours 1 W at 2.02 Å, 1 Sn at 2.07 Å, 1 Ba at 2.58 Å, 1 Eu at 2.76 Å
O ×1 at 0.9681 0.5433 0.2423; neighbours 1 W at 2.04 Å, 1 Sn at 2.11 Å, 1 Eu at 2.60 Å, 2 Ba at 2.62–3.61 Å
O ×1 at 0.4868 0.9414 0.2550; neighbours 1 W at 2.08 Å, 1 Sn at 2.11 Å, 1 Eu at 2.58 Å, 2 Ba at 2.79–3.16 Å
O ×1 at 0.0859 0.3317 0.8043; neighbours 1 W at 1.82 Å, 1 Eu at 2.54 Å, 1 Ba at 2.58 Å, 1 Sn at 2.87 Å
O ×1 at 0.5728 0.1767 0.6961; neighbours 1 W at 1.82 Å, 1 Eu at 2.41 Å, 1 Ba at 2.73 Å, 1 Sn at 2.88 Å
Volume 152.2 Å³ per formula unit, formation energy -590 kcal/mol